## Relaxed crystal structures (calculated, from a machine-learned potential, ±0.05 eV/atom)

### Nb7Co6
Space group R-3m (No. 166), 39 atoms in the conventional cell
Cell: a = 4.960 Å, c = 26.138 Å
Nb ×3 at 0.0000 0.0000 0.0000; neighbours 6 Co at 2.52 Å, 6 Nb at 2.88 Å
Nb ×6 at 0.6667 0.3333 0.1675; neighbours 6 Co at 2.72 Å, 9 Nb at 2.86–3.15 Å
Nb ×6 at 0.3333 0.6667 0.3203; neighbours 7 Nb at 2.72–2.94 Å, 9 Co at 2.77–3.01 Å
Nb ×6 at 0.3333 0.6667 0.2163; neighbours 8 Nb at 2.59–3.15 Å, 6 Co at 2.68 Å
Co ×18 at 0.3410 0.1705 0.0783; neighbours 4 Co at 2.42–2.54 Å, 8 Nb at 2.52–3.01 Å
Volume 185.6 Å³ per formula unit, formation energy -0.198 eV/atom

---

### SrMnTeO6
Space group P312 (No. 149), 9 atoms in the conventional cell
Cell: a = 5.065 Å, c = 5.371 Å
Sr ×1 at 0.6667 0.3333 0.0000; neighbours 6 O at 2.51 Å
Mn ×1 at 0.3333 0.6667 0.5000; neighbours 6 O at 1.90 Å
Te ×1 at 0.0000 0.0000 0.5000; neighbours 6 O at 1.92 Å
O ×6 at 0.6647 0.7116 0.3011; neighbours 1 Mn at 1.90 Å, 1 Te at 1.92 Å, 1 Sr at 2.51 Å
Volume 119.3 Å³ per formula unit, formation energy -2.042 eV/atom

---

### K2NaBiBr6
Space group Fm-3m (No. 225), 40 atoms in the conventional cell
Cell: a = 11.209 Å
K ×8 at 0.7500 0.2500 0.2500; neighbours 12 Br at 3.96 Å
Na ×4 at 0.5000 0.0000 0.0000; neighbours 6 Br at 2.80 Å
Bi ×4 at 0.0000 0.5000 0.5000; neighbours 6 Br at 2.81 Å
Br ×24 at 0.2503 0.0000 0.0000; neighbours 1 Na at 2.80 Å, 1 Bi at 2.81 Å, 4 K at 3.96 Å
Volume 352.1 Å³ per formula unit, formation energy -1.378 eV/atom